Crystal structure (computed, from a machine-learned potential, ±0.03 eV/atom)

### Rb2LiNbF6
Space group I4/mmm (No. 139), 20 atoms in the conventional cell
Cell: a = 5.842 Å, c = 8.482 Å
Rb ×4 at 0.5000 0.0000 0.2500; neighbours 12 F at 2.92–2.96 Å
Li ×2 at 0.5000 0.5000 0.0000; neighbours 6 F at 2.08–2.10 Å
Nb ×2 at 0.5000 0.5000 0.5000; neighbours 6 F at 2.05–2.14 Å
F ×8 at 0.2482 0.7518 0.0000; neighbours 1 Nb at 2.05 Å, 1 Li at 2.08 Å, 4 Rb at 2.96 Å
F ×4 at 0.0000 0.0000 0.2521; neighbours 1 Li at 2.10 Å, 1 Nb at 2.14 Å, 4 Rb at 2.92 Å
Volume 144.7 Å³ per formula unit, formation energy -3.034 eV/atom